Crystal structure (calculated, ±0.05 eV per atom)

### Co8Mn3N8
Space group C2/m (No. 12), 38 atoms in the conventional cell
Cell: a = 14.109 Å, b = 3.967 Å, c = 6.264 Å, β = 105.62 °
Mn ×2 at 0.0000 0.5000 0.0000; neighbours 4 N at 1.97 Å
Mn ×4 at 0.2260 0.0000 0.6456; neighbours 3 N at 1.93–1.96 Å, 2 Co at 2.70 Å
Co ×4 at 0.0384 0.0000 0.7338; neighbours 5 N at 1.92–2.15 Å
Co ×4 at 0.3150 0.0000 0.0997; neighbours 5 N at 1.94–2.10 Å, 2 Mn at 2.70 Å
Co ×4 at 0.4040 0.0000 0.5259; neighbours 5 N at 1.92–2.09 Å
Co ×4 at 0.1374 0.0000 0.1805; neighbours 4 N at 1.92–1.98 Å
N ×4 at 0.0948 0.0000 0.4479; neighbours 5 Co at 1.92–2.15 Å, 1 Mn at 1.93 Å
N ×4 at 0.1786 0.0000 0.9130; neighbours 5 Co at 1.92–2.00 Å, 1 Mn at 1.96 Å
N ×4 at 0.3631 0.0000 0.8095; neighbours 2 Mn at 1.93–1.98 Å, 4 Co at 1.98–2.10 Å
N ×4 at 0.4526 0.0000 0.2681; neighbours 5 Co at 1.92–2.09 Å, 1 Mn at 1.97 Å
Volume 168.8 Å³ per formula unit, formation energy 2.13 eV per formula unit

Crystal structures (±0.07 eV per atom)

### YbAcRh2
Space group Fm-3m (No. 225), 16 atoms in the conventional cell
Cell: a = 7.027 Å
Ac ×4 at 0.0000 0.0000 0.0000; neighbours 8 Rh at 3.04 Å, 6 Yb at 3.51 Å, 12 Ac at 4.97 Å
Yb ×4 at 0.0000 0.5000 0.0000; neighbours 8 Rh at 3.04 Å, 6 Ac at 3.51 Å
Rh ×8 at 0.2500 0.7500 0.2500; neighbours 4 Ac at 3.04 Å, 4 Yb at 3.04 Å, 6 Rh at 3.51 Å
Volume 86.7 Å³ per formula unit, formation energy -1.86 eV per formula unit

### Sr6GaN5
Space group P6_3/mcm (No. 193), 24 atoms in the conventional cell
Cell: a = 6.654 Å, c = 12.954 Å
Sr ×12 at 0.5933 0.0000 0.3760; neighbours 5 N at 2.58–2.91 Å
Ga ×2 at 0.0000 0.0000 0.2500; neighbours 3 N at 1.90 Å
N ×6 at 0.0000 0.2853 0.2500; neighbours 1 Ga at 1.90 Å, 6 Sr at 2.62–2.91 Å
N ×4 at 0.6667 0.3333 0.5000; neighbours 6 Sr at 2.58 Å
Volume 248.3 Å³ per formula unit, formation energy -8.43 eV per formula unit

### K4Ti2PO4F9
Space group P2_1/c (No. 14), 80 atoms in the conventional cell
Cell: a = 5.763 Å, b = 10.875 Å, c = 19.967 Å, β = 105.98 °
K ×4 at 0.3420 0.5463 0.8307; neighbours 7 F at 2.66–2.97 Å, 2 O at 2.82–2.97 Å
K ×4 at 0.5413 0.7736 0.5149; neighbours 5 F at 2.55–2.74 Å, 4 O at 2.61–3.46 Å
K ×4 at 0.8767 0.2580 0.8627; neighbours 10 F at 2.65–3.16 Å, 1 O at 3.39 Å
K ×4 at 0.3614 0.9573 0.8501; neighbours 6 F at 2.66–3.04 Å, 3 O at 2.70–3.54 Å
Ti ×2 at 0.0000 0.5000 0.5000; neighbours 4 F at 1.86 Å, 2 O at 1.93 Å
Ti ×4 at 0.2843 0.2468 0.7559; neighbours 5 F at 1.84–1.89 Å, 1 O at 1.91 Å
Ti ×2 at 0.0000 0.5000 0.0000; neighbours 4 F at 1.86 Å, 2 O at 1.93 Å
P ×4 at 0.0452 0.2528 0.5926; neighbours 4 O at 1.49–1.55 Å
O ×4 at 0.9290 0.6656 0.9665; neighbours 1 P at 1.55 Å, 1 Ti at 1.93 Å, 3 K at 2.75–3.46 Å
O ×4 at 0.8761 0.8810 0.9269; neighbours 1 P at 1.55 Å, 1 Ti at 1.93 Å, 2 K at 3.06–3.39 Å
O ×4 at 0.7978 0.2499 0.1021; neighbours 1 P at 1.49 Å, 3 K at 2.61–2.82 Å
O ×4 at 0.7579 0.7134 0.8407; neighbours 1 P at 1.55 Å, 1 Ti at 1.91 Å, 2 K at 2.97–3.54 Å
F ×4 at 0.1491 0.4630 0.9308; neighbours 1 Ti at 1.86 Å, 3 K at 2.70–2.85 Å
F ×4 at 0.2927 0.9465 0.5597; neighbours 1 Ti at 1.87 Å, 3 K at 2.66–2.90 Å
F ×4 at 0.3398 0.2760 0.8525; neighbours 1 Ti at 1.89 Å, 4 K at 2.55–3.05 Å
F ×4 at 0.9420 0.6296 0.2597; neighbours 1 Ti at 1.84 Å, 3 K at 2.76–3.16 Å
F ×4 at 0.4736 0.6268 0.7209; neighbours 1 Ti at 1.87 Å, 3 K at 2.65 Å
F ×4 at 0.4721 0.6374 0.2401; neighbours 1 Ti at 1.87 Å, 3 K at 2.66–2.82 Å
F ×4 at 0.7412 0.3985 0.4572; neighbours 1 Ti at 1.86 Å, 3 K at 2.64–3.04 Å
F ×4 at 0.1771 0.4242 0.4455; neighbours 1 Ti at 1.88 Å, 3 K at 2.68–2.84 Å
F ×4 at 0.0559 0.3675 0.2651; neighbours 1 Ti at 1.86 Å, 3 K at 2.72–2.82 Å
Volume 300.7 Å³ per formula unit, formation energy -64.85 eV per formula unit